## Fe2NiP polymorphs (calculated, from a machine-learned potential, ±3 kJ/mol)

a) I-4, 44.9 Å³ per formula unit, relative energy 8.9 kJ/mol; a = 9.026 Å, c = 4.405 Å
   Fe (0.895, 0.920, 0.274): 2 P at 2.29–2.38 Å, 10 Fe at 2.39–2.94 Å, 2 Ni at 2.69–2.86 Å
   Fe (0.782, 0.824, 0.750): 3 P at 2.24–2.42 Å, 7 Fe at 2.49–2.83 Å, 3 Ni at 2.56–2.61 Å
   Ni (0.471, 0.137, 0.018): 4 P at 2.29–2.31 Å, 5 Ni at 2.52–2.96 Å, 5 Fe at 2.56–2.86 Å
   P (0.459, 0.209, 0.516): 5 Fe at 2.24–2.42 Å, 4 Ni at 2.29–2.31 Å
b) I-4, 44.3 Å³ per formula unit, relative energy 0.0 kJ/mol; a = 8.985 Å, c = 4.386 Å
   Fe (0.893, 0.422, 0.522): 2 P at 2.30–2.36 Å, 8 Fe at 2.38–3.48 Å, 5 Ni at 2.49–2.83 Å
   Fe (0.638, 0.531, 0.735): 4 P at 2.28–2.31 Å, 3 Ni at 2.53–2.61 Å, 8 Fe at 2.55–3.48 Å
   Ni (0.327, 0.219, 0.996): 3 P at 2.20–2.38 Å, 8 Fe at 2.49–2.83 Å, 2 Ni at 2.65 Å
   P (0.292, 0.454, 0.236): 3 Ni at 2.20–2.38 Å, 6 Fe at 2.28–2.36 Å


## Crystal structures (±0.03 eV/atom)

Li2Ni3FeO8
Space group P1 (No. 1), 56 atoms in the conventional cell
Cell: a = 8.013 Å, b = 8.033 Å, c = 8.155 Å, α = 89.97 °, β = 89.67 °, γ = 89.91 °
Li ×1 at 0.0007 0.9937 0.0000
Li ×1 at 0.7472 0.2563 0.2533
Li ×1 at 0.2531 0.2516 0.7537
Li ×1 at 0.9995 0.4949 0.5007
Li ×1 at 0.5021 0.4993 0.9953
Li ×1 at 0.7484 0.7539 0.7496
Li ×1 at 0.2486 0.7501 0.2527
Li ×1 at 0.4988 0.9986 0.4954
Fe ×1 at 0.1257 0.1286 0.3727
Fe ×1 at 0.8719 0.3803 0.8732
Fe ×1 at 0.3763 0.6264 0.6238
Fe ×1 at 0.6201 0.8706 0.1281
Ni ×1 at 0.8697 0.1164 0.6265
Ni ×1 at 0.6224 0.1208 0.8717
Ni ×1 at 0.3762 0.1315 0.1194
Ni ×1 at 0.6213 0.3723 0.6250
Ni ×1 at 0.3788 0.3812 0.3698
Ni ×1 at 0.1313 0.3798 0.1191
Ni ×1 at 0.6276 0.6255 0.3820
Ni ×1 at 0.8811 0.6237 0.1313
Ni ×1 at 0.1273 0.6273 0.8732
Ni ×1 at 0.8738 0.8694 0.3836
Ni ×1 at 0.1221 0.8711 0.6251
Ni ×1 at 0.3735 0.8763 0.8743
O ×1 at 0.8753 0.1037 0.3952
O ×1 at 0.1067 0.1058 0.6198
O ×1 at 0.3884 0.1105 0.8893
O ×1 at 0.8557 0.1235 0.8563
O ×1 at 0.6095 0.1247 0.1026
O ×1 at 0.6379 0.1199 0.6435
O ×1 at 0.3746 0.1470 0.3497
O ×1 at 0.1418 0.1464 0.1255
O ×1 at 0.8596 0.3470 0.6277
O ×1 at 0.6267 0.3535 0.8551
O ×1 at 0.3620 0.3633 0.1214
O ×1 at 0.3851 0.3989 0.6215
O ×1 at 0.1433 0.3764 0.3493
O ×1 at 0.6122 0.3932 0.3958
O ×1 at 0.8968 0.3905 0.1197
O ×1 at 0.1231 0.3943 0.8900
O ×1 at 0.6069 0.6265 0.6094
O ×1 at 0.3930 0.6150 0.3898
O ×1 at 0.1190 0.6129 0.1040
O ×1 at 0.6432 0.6240 0.1501
O ×1 at 0.8952 0.6227 0.8797
O ×1 at 0.8594 0.6395 0.3811
O ×1 at 0.1370 0.6370 0.6427
O ×1 at 0.3624 0.6420 0.8573
O ×1 at 0.6428 0.8577 0.3741
O ×1 at 0.8743 0.8573 0.1546
O ×1 at 0.1385 0.8605 0.8549
O ×1 at 0.1063 0.8761 0.3963
O ×1 at 0.3531 0.8581 0.6217
O ×1 at 0.8874 0.8845 0.6136
O ×1 at 0.6083 0.8883 0.8841
O ×1 at 0.3770 0.8997 0.1247
Volume 131.2 Å³ per formula unit, formation energy -1.392 eV/atom

Li6Ni9FeO20
Space group P-1 (No. 2), 36 atoms in the conventional cell
Cell: a = 6.422 Å, b = 7.515 Å, c = 7.553 Å, α = 66.12 °, β = 87.03 °, γ = 88.21 °
Li ×1 at 0.5000 0.5000 0.5000
Li ×1 at 0.0000 0.5000 0.0000
Li ×2 at 0.6987 0.2684 0.2970
Li ×2 at 0.2026 0.2617 0.8003
Fe ×1 at 0.0000 0.0000 0.5000
Ni ×2 at 0.0999 0.4026 0.3985
Ni ×2 at 0.5994 0.4021 0.8985
Ni ×2 at 0.3018 0.2015 0.1990
Ni ×2 at 0.8006 0.2010 0.7009
Ni ×1 at 0.5000 0.0000 0.0000
O ×2 at 0.1744 0.5368 0.5481
O ×2 at 0.6740 0.5364 0.0490
O ×2 at 0.3781 0.3632 0.3259
O ×2 at 0.0224 0.2617 0.2590
O ×2 at 0.8772 0.3635 0.8271
O ×2 at 0.7318 0.0577 0.5587
O ×2 at 0.5775 0.1708 0.1191
O ×2 at 0.5239 0.2634 0.7576
O ×2 at 0.2316 0.0573 0.0628
O ×2 at 0.9228 0.8294 0.3783
Volume 332.9 Å³ per formula unit, formation energy -1.348 eV/atom

Li4NiFe5O12
Space group P1 (No. 1), 22 atoms in the conventional cell
Cell: a = 4.989 Å, b = 5.013 Å, c = 9.935 Å, α = 83.12 °, β = 86.75 °, γ = 60.49 °
Li ×1 at 0.5546 0.6083 0.2599
Li ×1 at 0.5659 0.8354 0.7384
Li ×1 at 0.8683 0.9621 0.2550
Li ×1 at 0.8625 0.1828 0.7451
Fe ×1 at 0.2544 0.8749 0.5006
Fe ×1 at 0.3258 0.3321 0.0020
Fe ×1 at 0.6597 0.6619 0.9997
Fe ×1 at 0.5766 0.2141 0.4993
Fe ×1 at 0.9147 0.5457 0.4993
Ni ×1 at 0.9943 0.9964 0.9996
O ×1 at 0.3544 0.6926 0.8952
O ×1 at 0.3306 0.9540 0.1016
O ×1 at 0.5916 0.5249 0.6138
O ×1 at 0.2634 0.1809 0.6050
O ×1 at 0.5905 0.8897 0.3853
O ×1 at 0.8891 0.2338 0.3926
O ×1 at 0.2609 0.5630 0.3947
O ×1 at 0.6714 0.0090 0.8968
O ×1 at 0.9756 0.3542 0.8999
O ×1 at 0.6585 0.3278 0.1075
O ×1 at 0.9695 0.6627 0.1011
O ×1 at 0.8898 0.8827 0.6074
Volume 214.7 Å³ per formula unit, formation energy -1.647 eV/atom

Li3Ni4FeO8
Space group C2/m (No. 12), 32 atoms in the conventional cell
Cell: a = 10.131 Å, b = 5.701 Å, c = 5.809 Å, β = 124.74 °
Li ×4 at 0.7500 0.2500 0.5000
Li ×2 at 0.0000 0.0000 0.5000
Fe ×2 at 0.5000 0.0000 0.0000
Ni ×2 at 0.5000 0.0000 0.5000
Ni ×2 at 0.0000 0.0000 0.0000
Ni ×4 at 0.7500 0.2500 0.0000
O ×4 at 0.7544 0.5000 0.7851
O ×8 at 0.9982 0.2554 0.7540
O ×4 at 0.7498 0.0000 0.7759
Volume 137.9 Å³ per formula unit, formation energy -1.571 eV/atom

Li2Ni2FeO6
Space group P-1 (No. 2), 33 atoms in the conventional cell
Cell: a = 6.421 Å, b = 6.522 Å, c = 8.186 Å, α = 70.83 °, β = 70.60 °, γ = 82.84 °
Li ×2 at 0.8342 0.4889 0.6733
Li ×2 at 0.5082 0.1502 0.3353
Li ×2 at 0.8323 0.1607 0.9994
Fe ×1 at 0.5000 0.5000 0.5000
Fe ×2 at 0.8293 0.5060 0.1571
Ni ×2 at 0.8297 0.8350 0.8277
Ni ×2 at 0.8366 0.1650 0.4977
Ni ×2 at 0.5009 0.1666 0.8321
O ×2 at 0.1465 0.8223 0.7402
O ×2 at 0.4681 0.8266 0.4300
O ×2 at 0.8151 0.8334 0.0600
O ×2 at 0.4934 0.4761 0.7439
O ×2 at 0.8312 0.4664 0.4193
O ×2 at 0.8097 0.1621 0.7339
O ×2 at 0.1514 0.5035 0.0833
O ×2 at 0.1504 0.1440 0.4114
O ×2 at 0.4843 0.1334 0.0960
Volume 101.8 Å³ per formula unit, formation energy -1.474 eV/atom

Li4Ni3Fe2O10
Space group P1 (No. 1), 19 atoms in the conventional cell
Cell: a = 4.924 Å, b = 4.967 Å, c = 7.692 Å, α = 107.18 °, β = 102.96 °, γ = 98.93 °
Li ×1 at 0.2282 0.9416 0.4182
Li ×1 at 0.4158 0.3078 0.7795
Li ×1 at 0.5920 0.6993 0.2176
Li ×1 at 0.7678 0.0520 0.5752
Fe ×1 at 0.1069 0.6865 0.6789
Fe ×1 at 0.8939 0.3131 0.3213
Ni ×1 at 0.9958 0.4979 0.0015
Ni ×1 at 0.7017 0.9063 0.9065
Ni ×1 at 0.2984 0.0954 0.0965
O ×1 at 0.0351 0.1080 0.8741
O ×1 at 0.1155 0.2963 0.5551
O ×1 at 0.3624 0.7339 0.9505
O ×1 at 0.4668 0.9219 0.6856
O ×1 at 0.2175 0.4510 0.2153
O ×1 at 0.7829 0.5542 0.7874
O ×1 at 0.5362 0.0837 0.3173
O ×1 at 0.6551 0.2727 0.0448
O ×1 at 0.8852 0.7031 0.4473
O ×1 at 0.9427 0.8750 0.1275
Volume 170.1 Å³ per formula unit, formation energy -1.562 eV/atom

Li6NiFe5O12
Space group C2/m (No. 12), 48 atoms in the conventional cell
Cell: a = 5.050 Å, b = 8.660 Å, c = 9.924 Å, β = 98.31 °
Li ×4 at 0.8987 0.0000 0.7504
Li ×8 at 0.6023 0.8389 0.2579
Fe ×2 at 0.5000 0.0000 0.5000
Fe ×4 at 0.5000 0.6667 0.5000
Fe ×4 at 0.5000 0.8368 0.0000
Ni ×2 at 0.0000 0.0000 0.0000
O ×4 at 0.8004 0.0000 0.3868
O ×8 at 0.6227 0.6598 0.8903
O ×8 at 0.6990 0.8327 0.6140
O ×4 at 0.6167 0.0000 0.8796
Volume 214.7 Å³ per formula unit, formation energy -1.850 eV/atom

Li2Ni3FeO8
Space group C2/m (No. 12), 28 atoms in the conventional cell
Cell: a = 10.016 Å, b = 5.617 Å, c = 5.710 Å, β = 124.35 °
Li ×4 at 0.6114 0.5000 0.8495
Fe ×2 at 0.0000 0.5000 0.0000
Ni ×4 at 0.7500 0.7500 0.5000
Ni ×2 at 0.0000 0.5000 0.5000
O ×4 at 0.7489 0.5000 0.2801
O ×8 at 0.9760 0.7298 0.7118
O ×4 at 0.7563 0.5000 0.7251
Volume 132.6 Å³ per formula unit, formation energy -1.388 eV/atom


## Li2NiFe3O8 polymorphs (±2 kcal/mol)

1) P1, 134.2 Å³ per formula unit, energy above the lowest 17.4 kcal/mol; a = 8.099 Å, b = 8.115 Å, c = 8.169 Å, α = 89.9 °, β = 89.8 °, γ = 89.9 °
   Li: 4 to 6 O at 1.90–2.12 Å
   Fe: 6 O at 1.76–2.07 Å
   Ni: 4 O at 1.90–1.95 Å
   O: 2 to 3 Fe at 1.76–2.07 Å, 0 to 2 Li at 1.90–2.12 Å, 0 to 1 Ni at 1.90–1.95 Å
2) R3m, 131.9 Å³ per formula unit, energy above the lowest 23.8 kcal/mol; a = 5.671 Å, c = 14.208 Å
   Li: 4 to 6 O at 1.90–2.03 Å
   Fe: 6 O at 1.85–1.96 Å
   Ni: 4 O at 1.89–1.98 Å
   O: 2 to 3 Fe at 1.85–1.96 Å, 0 to 2 Li at 1.90–2.03 Å, 0 to 1 Ni at 1.89–1.98 Å
3) C2, 138.0 Å³ per formula unit, energy above the lowest 0.0 kcal/mol; a = 11.553 Å, b = 11.649 Å, c = 8.203 Å, β = 90.5 °
   Li: 4 O at 1.87–2.03 Å
   Fe: 6 O at 1.84–2.08 Å
   Ni: 6 O at 1.86–1.89 Å
   O: 0 to 1 Ni at 1.86–1.89 Å, 2 to 3 Fe at 1.84–2.08 Å, 1 Li at 1.87–2.03 Å
4) P6_3mc, 128.5 Å³ per formula unit, energy above the lowest 14.7 kcal/mol; a = 5.619 Å, c = 9.402 Å
   Li: 4 O at 1.75–2.00 Å
   Fe: 6 O at 1.88 Å
   Ni: 6 O at 2.02–2.08 Å
   O: 1 Li at 1.75–2.00 Å, 2 to 3 Fe at 1.88 Å, 0 to 1 Ni at 2.02–2.08 Å
5) P2_13, 131.5 Å³ per formula unit, energy above the lowest 17.5 kcal/mol; a = 8.072 Å
   Li: 4 to 6 O at 1.92–2.08 Å
   Fe: 6 O at 1.82–1.96 Å
   Ni: 4 O at 1.91–1.93 Å
   O: 2 to 3 Fe at 1.82–1.96 Å, 0 to 2 Li at 1.92–2.08 Å, 0 to 1 Ni at 1.91–1.93 Å
6) P4_332, 131.4 Å³ per formula unit, energy above the lowest 5.6 kcal/mol; a = 8.071 Å
   Li: 4 O at 1.92–1.93 Å
   Fe: 6 O at 1.87–1.91 Å
   Ni: 6 O at 2.03 Å
   O: 2 to 3 Fe at 1.87–1.91 Å, 1 Li at 1.92–1.93 Å, 0 to 1 Ni at 2.03 Å


## Average voltages against Li, lowest structures at 0 K (±0.18 V)

Ni7Fe3O20: step Li8Ni7Fe3O20 to Li10Ni7Fe3O20; Li per unit of it 8 to 10; voltage against Li metal 3.59 V.


## Mg6FeNi polymorphs (±5 kJ/mol)

a) P-6m2, 145.4 Å³ per formula unit, relative energy 0.0 kJ/mol
   Mg: 8 Mg at 2.85–3.10 Å, 2 Ni at 2.88 Å, 2 Fe at 2.98 Å
   Mg: 8 Mg at 2.86–3.09 Å, 2 Fe at 2.89 Å, 2 Ni at 2.98 Å
   Fe: 12 Mg at 2.89–2.98 Å
   Ni: 12 Mg at 2.88–2.98 Å

b) Amm2, 148.0 Å³ per formula unit, relative energy 29.5 kJ/mol
   Mg: 2 Fe at 2.80–3.24 Å, 8 Mg at 2.82–3.11 Å, 2 Ni at 2.94 Å
   Mg: 10 Mg at 2.94–3.03 Å, 2 Fe at 2.97 Å
   Mg: 2 Ni at 2.76–3.28 Å, 8 Mg at 2.83–3.10 Å, 2 Fe at 2.93 Å
   Mg: 10 Mg at 2.94–3.05 Å, 2 Ni at 2.97 Å
   Fe: 2 Ni at 2.75 Å, 10 Mg at 2.80–3.24 Å
   Ni: 2 Fe at 2.75 Å, 10 Mg at 2.76–3.28 Å

c) Pm, 148.3 Å³ per formula unit, relative energy 24.8 kJ/mol
   Mg: 2 Ni at 2.92–3.07 Å, 8 Mg at 2.95–3.10 Å, 2 Fe at 3.00–3.03 Å
   Mg: 8 Mg at 2.93–3.10 Å, 2 Fe at 2.93–3.06 Å, 2 Ni at 2.97–3.03 Å
   Mg: 2 Fe at 2.81 Å, 2 Ni at 2.81 Å, 8 Mg at 2.87–3.12 Å
   Mg: 8 Mg at 2.82–3.15 Å, 2 Ni at 3.06 Å, 2 Fe at 3.10 Å
   Mg: 10 Mg at 2.82–3.23 Å, 2 Fe at 2.89 Å
   Mg: 10 Mg at 2.83–3.23 Å, 2 Ni at 2.86 Å
   Fe: 1 Ni at 2.47 Å, 10 Mg at 2.81–3.10 Å
   Ni: 1 Fe at 2.47 Å, 10 Mg at 2.81–3.07 Å